## Relaxed crystal structure (calculated, from a machine-learned potential, ±0.05 eV per atom)

PrH20N5S4O16
Space group P-1 (No. 2), 92 atoms in the conventional cell
Cell: a = 8.054 Å, b = 9.333 Å, c = 12.043 Å, α = 84.18 °, β = 70.47 °, γ = 70.87 °
Pr ×2 at 0.9221 0.2512 0.1549; neighbours 10 O at 2.46–2.67 Å
H ×2 at 0.7366 0.2056 0.5328; neighbours 1 N at 1.01 Å
H ×2 at 0.6892 0.3655 0.6057; neighbours 1 N at 1.03 Å
H ×2 at 0.5681 0.2481 0.6628; neighbours 1 N at 1.02 Å
H ×2 at 0.7874 0.1990 0.6579; neighbours 1 N at 1.02 Å
H ×2 at 0.4629 0.8982 0.8155; neighbours 1 N at 1.03 Å
H ×2 at 0.7236 0.6000 0.8147; neighbours 1 N at 1.03 Å
H ×2 at 0.3652 0.9787 0.9501; neighbours 1 N at 1.03 Å
H ×2 at 0.6860 0.5234 0.9496; neighbours 1 N at 1.03 Å
H ×2 at 0.4143 0.0850 0.8320; neighbours 1 N at 1.03 Å
H ×2 at 0.7533 0.4133 0.8323; neighbours 1 N at 1.03 Å
H ×2 at 0.5889 0.9651 0.8706; neighbours 1 N at 1.02 Å
H ×2 at 0.5409 0.5360 0.8713; neighbours 1 N at 1.02 Å
H ×2 at 0.0593 0.5478 0.5836; neighbours 1 N at 1.03 Å
H ×2 at 0.3540 0.9557 0.5830; neighbours 1 N at 1.03 Å
H ×2 at 0.0916 0.3646 0.5615; neighbours 1 N at 1.02 Å
H ×2 at 0.3559 0.1356 0.5742; neighbours 1 N at 1.02 Å
H ×2 at 0.0722 0.4279 0.6959; neighbours 1 N at 1.03 Å
H ×2 at 0.2182 0.0721 0.6974; neighbours 1 N at 1.03 Å
H ×2 at 0.2582 0.4185 0.5806; neighbours 1 N at 1.02 Å
H ×2 at 0.1718 0.0964 0.5704; neighbours 1 N at 1.02 Å
S ×2 at 0.9015 0.1176 0.8784; neighbours 4 O at 1.46–1.49 Å
S ×2 at 0.2201 0.3799 0.8764; neighbours 4 O at 1.47–1.49 Å
S ×2 at 0.5300 0.3316 0.3577; neighbours 4 O at 1.46–1.50 Å
S ×2 at 0.1109 0.1663 0.3568; neighbours 4 O at 1.45–1.50 Å
N ×2 at 0.6966 0.2532 0.6135; neighbours 4 H at 1.01 Å
N ×2 at 0.4589 0.9803 0.8679; neighbours 4 H at 1.02 Å
N ×2 at 0.6745 0.5197 0.8676; neighbours 4 H at 1.02 Å
N ×2 at 0.1187 0.4378 0.6060; neighbours 4 H at 1.02 Å
N ×2 at 0.2754 0.0665 0.6072; neighbours 4 H at 1.02 Å
O ×2 at 0.0993 0.0260 0.8487; neighbours 1 S at 1.48 Å, 1 Pr at 2.65 Å
O ×2 at 0.0525 0.4738 0.8476; neighbours 1 S at 1.48 Å, 1 Pr at 2.64 Å
O ×2 at 0.8379 0.2101 0.9854; neighbours 1 S at 1.47 Å, 1 Pr at 2.46 Å
O ×2 at 0.1745 0.2899 0.9832; neighbours 1 S at 1.47 Å, 1 Pr at 2.46 Å
O ×2 at 0.7991 0.0050 0.8996; neighbours 1 S at 1.49 Å, 1 Pr at 2.65 Å
O ×2 at 0.3047 0.4903 0.8978; neighbours 1 S at 1.49 Å, 1 Pr at 2.67 Å
O ×2 at 0.8713 0.2185 0.7808; neighbours 1 S at 1.46 Å
O ×2 at 0.3454 0.2762 0.7782; neighbours 1 S at 1.47 Å
O ×2 at 0.6022 0.2355 0.2492; neighbours 1 S at 1.50 Å, 1 Pr at 2.49 Å
O ×2 at 0.1482 0.2632 0.2498; neighbours 1 S at 1.50 Å, 1 Pr at 2.49 Å
O ×2 at 0.5069 0.2341 0.4625; neighbours 1 S at 1.48 Å
O ×2 at 0.0372 0.2629 0.4635; neighbours 1 S at 1.48 Å
O ×2 at 0.3521 0.4444 0.3639; neighbours 1 S at 1.46 Å
O ×2 at 0.2774 0.0457 0.3592; neighbours 1 S at 1.45 Å
O ×2 at 0.6753 0.4006 0.3473; neighbours 1 S at 1.48 Å, 1 Pr at 2.65 Å
O ×2 at 0.9645 0.1089 0.3479; neighbours 1 S at 1.48 Å, 1 Pr at 2.62 Å
Volume 403.0 Å³ per formula unit, formation energy −55.26 eV per formula unit

## Relaxed crystal structures (±0.7 kcal/mol per atom)

PrIn2Cl5
Space group Pnma (No. 62), 32 atoms in the conventional cell
Cell: a = 12.626 Å, b = 8.765 Å, c = 8.022 Å
Pr ×4 at 0.9942 0.2500 0.4245
In ×8 at 0.6701 0.5085 0.4423
Cl ×4 at 0.9945 0.2500 0.0767
Cl ×8 at 0.0726 0.4547 0.6701
Cl ×4 at 0.2925 0.7500 0.8416
Cl ×4 at 0.3123 0.2500 0.8894
Volume 221.9 Å³ per formula unit, formation energy -338 kcal/mol

Na3ScTiSiP2O12
Space group Cc (No. 9), 240 atoms in the conventional cell
Cell: a = 15.325 Å, b = 8.842 Å, c = 21.668 Å, β = 90.80 °
Na ×4 at 0.0009 0.0154 0.5007
Na ×4 at 0.3298 0.0064 0.8311
Na ×4 at 0.1588 0.4492 0.1643
Na ×4 at 0.0011 0.6330 0.2464
Na ×4 at 0.3149 0.6784 0.2322
Na ×4 at 0.3300 0.6433 0.5822
Na ×4 at 0.1588 0.2020 0.5953
Na ×4 at 0.3514 0.6754 0.9163
Na ×4 at 0.1666 0.1364 0.9157
Sc ×4 at 0.0035 0.0047 0.3561
Sc ×4 at 0.3300 0.9994 0.6861
Sc ×4 at 0.1669 0.4985 0.0200
Ti ×4 at 0.0008 0.9971 0.6481
Ti ×4 at 0.3372 0.9916 0.9789
Ti ×4 at 0.1680 0.5080 0.3149
Si ×4 at 0.1466 0.8494 0.2537
Si ×4 at 0.3380 0.3009 0.5819
Si ×4 at 0.3159 0.3440 0.9208
P ×4 at 0.3522 0.3563 0.2522
P ×4 at 0.0049 0.2899 0.2499
P ×4 at 0.1838 0.8656 0.5784
P ×4 at 0.4790 0.8576 0.5868
P ×4 at 0.0172 0.3645 0.9114
P ×4 at 0.1689 0.7900 0.9208
O ×4 at 0.4051 0.3911 0.3099
O ×4 at 0.4949 0.6909 0.3055
O ×4 at 0.1052 0.9043 0.3164
O ×4 at 0.0787 0.1146 0.6949
O ×4 at 0.0106 0.8157 0.6917
O ×4 at 0.3953 0.5704 0.6944
O ×4 at 0.2480 0.8748 0.6324
O ×4 at 0.3235 0.1884 0.6383
O ×4 at 0.4413 0.9105 0.6470
O ×4 at 0.4169 0.0953 0.0321
O ×4 at 0.3438 0.8055 0.0187
O ×4 at 0.2280 0.0676 0.0204
O ×4 at 0.0743 0.4237 0.9624
O ×4 at 0.1690 0.7112 0.9828
O ×4 at 0.2702 0.4052 0.9814
O ×4 at 0.2466 0.6113 0.3614
O ×4 at 0.1704 0.3269 0.3677
O ×4 at 0.0557 0.5856 0.3488
O ×4 at 0.4066 0.5703 0.4150
O ×4 at 0.0919 0.1016 0.4183
O ×4 at 0.0114 0.8083 0.4166
O ×4 at 0.1010 0.9611 0.5887
O ×4 at 0.4251 0.4067 0.5870
O ×4 at 0.4813 0.6828 0.5860
O ×4 at 0.2429 0.0860 0.7457
O ×4 at 0.4236 0.1105 0.7452
O ×4 at 0.3475 0.8146 0.7471
O ×4 at 0.4232 0.9266 0.9154
O ×4 at 0.2538 0.8849 0.9152
O ×4 at 0.3189 0.1606 0.9210
O ×4 at 0.0710 0.5820 0.0813
O ×4 at 0.2543 0.5867 0.0848
O ×4 at 0.1600 0.2998 0.0723
O ×4 at 0.2611 0.4292 0.2557
O ×4 at 0.0862 0.3887 0.2516
O ×4 at 0.1546 0.6619 0.2527
Volume 244.7 Å³ per formula unit, formation energy -1352 kcal/mol

PbI2
Space group P3m1 (No. 156), 30 atoms in the conventional cell
Cell: a = 4.520 Å, c = 69.484 Å
Pb ×1 at 0.6667 0.3333 0.8268
Pb ×1 at 0.0000 0.0000 0.3267
Pb ×1 at 0.0000 0.0000 0.5267
Pb ×1 at 0.0000 0.0000 0.1266
Pb ×1 at 0.6667 0.3333 0.9266
Pb ×1 at 0.0000 0.0000 0.4267
Pb ×1 at 0.0000 0.0000 0.7266
Pb ×1 at 0.0000 0.0000 0.2266
Pb ×1 at 0.0000 0.0000 0.0267
Pb ×1 at 0.0000 0.0000 0.6266
I ×1 at 0.6667 0.3333 0.0995
I ×1 at 0.0000 0.0000 0.8996
I ×1 at 0.6667 0.3333 0.5996
I ×1 at 0.3333 0.6667 0.8538
I ×1 at 0.6667 0.3333 0.2996
I ×1 at 0.6667 0.3333 0.1996
I ×1 at 0.6667 0.3333 0.3996
I ×1 at 0.3333 0.6667 0.1537
I ×1 at 0.3333 0.6667 0.3537
I ×1 at 0.0000 0.0000 0.7997
I ×1 at 0.6667 0.3333 0.9997
I ×1 at 0.3333 0.6667 0.5537
I ×1 at 0.3333 0.6667 0.0537
I ×1 at 0.3333 0.6667 0.6537
I ×1 at 0.3333 0.6667 0.7537
I ×1 at 0.3333 0.6667 0.9537
I ×1 at 0.3333 0.6667 0.2537
I ×1 at 0.6667 0.3333 0.4996
I ×1 at 0.6667 0.3333 0.6996
I ×1 at 0.3333 0.6667 0.4538
Volume 122.9 Å³ per formula unit, formation energy -42 kcal/mol

## Relaxed crystal structure (±3 kJ/mol per atom)

### Pr3InFeS7
Space group P6_3 (No. 173), 24 atoms in the conventional cell
Cell: a = 9.892 Å, c = 6.260 Å
Pr ×6; neighbours 8 S at 2.80–3.79 Å
In ×2; neighbours 4 S at 2.38–2.44 Å
Fe ×2; neighbours 6 S at 2.51–2.59 Å
S ×6; neighbours 2 Fe at 2.51–2.59 Å, 4 Pr at 2.83–3.79 Å
S ×6; neighbours 1 In at 2.44 Å, 3 Pr at 2.84–3.05 Å
S ×2; neighbours 1 In at 2.38 Å, 3 Pr at 2.80 Å
Volume 265.2 Å³ per formula unit, formation energy -2031 kJ/mol